Mixtures of solids and their lowest-energy products at 0 K (calculated)

3 AgBr + Al ⟶ 3 Ag + AlBr3
Formation energies (eV): AgBr -0.974; Al 0.000; Ag 0.000; AlBr3 -5.154.
ΔE = 3×(0.000) + 1×(-5.154) − 3×(-0.974) − 1×(0.000) ≈ -2.23 ± 0.14 eV

TcCl4 + HgCl2: no products of lower energy found

KCl + CdCl2 ⟶ KCdCl3
Formation energies (eV): KCl -4.528; CdCl2 -4.087; KCdCl3 -8.814.
ΔE = 1×(-8.814) − 1×(-4.528) − 1×(-4.087) ≈ -0.20 ± 0.04 eV

RhF3 + ReF7: no products of lower energy found

KAgBr3 polymorphs (±0.8 kcal/mol)

A) P4mm, 146.2 Å³ per formula unit, energy above the lowest 1.6 kcal/mol
   K: 12 Br at 3.71–3.74 Å
   Ag: 6 Br at 2.63 Å
   Br: 2 Ag at 2.63 Å, 4 K at 3.71–3.74 Å
   Br: 2 Ag at 2.63 Å, 4 K at 3.73 Å

B) P-1, 148.4 Å³ per formula unit, energy above the lowest 0.0 kcal/mol
   K: 9 Br at 3.23–3.80 Å
   Ag: 6 Br at 2.50–3.07 Å
   Ag: 6 Br at 2.52–2.86 Å
   Br: 2 Ag at 2.50–2.85 Å, 3 K at 3.39–3.73 Å
   Br: 2 Ag at 2.52–3.07 Å, 3 K at 3.23–3.74 Å
   Br: 2 Ag at 2.50–2.86 Å, 3 K at 3.39–3.80 Å

Ag10Te4Br3 polymorphs (±11 kJ/mol)

1) Cmcm, 405.1 Å³ per formula unit, relative energy 0.0 kJ/mol
   Ag: 0 to 2 Br at 2.67–3.28 Å, 2 to 3 Te at 2.75–3.38 Å, 0 to 10 Ag at 2.91–3.04 Å
   Te: 4 to 8 Ag at 2.75–3.38 Å, 0 to 1 Te at 2.81 Å
   Br: 4 to 5 Ag at 2.67–3.28 Å

2) Cmc2_1, 405.0 Å³ per formula unit, relative energy 0.5 kJ/mol
   Ag: 0 to 2 Br at 2.68–3.39 Å, 2 to 3 Te at 2.75–3.12 Å, 0 to 11 Ag at 2.87–3.51 Å
   Te: 4 to 8 Ag at 2.75–3.12 Å, 0 to 1 Te at 2.80 Å
   Br: 4 to 5 Ag at 2.68–3.39 Å

Mixtures of solids and their lowest-energy products at 0 K

AgBr + TaBr5: no products of lower energy found

BeCl2 + Ca = Be + CaCl2
Formation energies (kJ/mol): BeCl2 -501; Ca 0; Be 0; CaCl2 -801.
ΔE = 1×(0) + 1×(-801) − 1×(-501) − 1×(0) = -300 ± 8 kJ/mol

HoI3 + SiI4: no products of lower energy found

Solid-state reactions, energies at 0 K

4 AlBr3 + 3 ZrF4 -> 4 AlF3 + 3 ZrBr4
Formation energies (eV): AlBr3 -5.154; ZrF4 -19.887; AlF3 -15.703; ZrBr4 -7.223.
ΔE = 4×(-15.703) + 3×(-7.223) − 4×(-5.154) − 3×(-19.887) ≈ -4.20 ± 0.2 eV

2 AlI3 + Lu2Te3 -> Al2Te3 + 2 LuI3
Formation energies (eV): AlI3 -3.14; Lu2Te3 -7.89; Al2Te3 -2.83; LuI3 -5.78.
ΔE = 1×(-2.83) + 2×(-5.78) − 2×(-3.14) − 1×(-7.89) = -0.22 ± 0.4 eV

4 NdN + 3 ZrI4 -> 4 NdI3 + Zr3N4
Formation energies (eV): NdN -3.159; ZrI4 -5.165; NdI3 -6.155; Zr3N4 -11.784.
ΔE = 4×(-6.155) + 1×(-11.784) − 4×(-3.159) − 3×(-5.165) ≈ -8.27 ± 0.8 eV

Mixtures of solids and their lowest-energy products at 0 K

AlBr3 + Ir: no products of lower energy found
6 Tb2Se3 + 6 CuSe → Tb8Se15 + Cu3TbSe3 + 3 CuTbSe2   -1.16 ± 1.2 eV
13 WBr6 + 26 Ir → 14 IrBr3 + 9 WBr4 + 4 WIr3   -9.66 ± 0.8 eV